# Mixtures of solids and their lowest-energy products at 0 K (calculated)

3 Y2O3 + 5 Ga2O3 → 2 Y3Ga5O12   -277 ± 60 kJ/mol
AsCl5 + HgCl2: no products of lower energy found
Ga2Te3 + Er2Te3: no products of lower energy found
SbCl3 + Ce → Sb + CeCl3   -668 ± 10 kJ/mol

# Relaxed crystal structures (±3 kJ/mol per atom)

### Y2O3
Space group Pbca (No. 61), 40 atoms in the conventional cell
Cell: a = 5.755 Å, b = 5.926 Å, c = 16.592 Å
Y ×8 at 0.5018 0.2076 0.0706; neighbours 6 O at 2.21–2.36 Å
Y ×8 at 0.4954 0.7611 0.1823; neighbours 6 O at 2.24–2.36 Å
O ×8 at 0.6444 0.1244 0.2005; neighbours 4 Y at 2.25–2.36 Å
O ×8 at 0.6424 0.8427 0.0529; neighbours 4 Y at 2.22–2.36 Å
O ×8 at 0.7076 0.9816 0.3750; neighbours 4 Y at 2.21–2.34 Å
Volume 70.7 Å³ per formula unit, formation energy -1896 kJ/mol

### Y2O3
Space group P2_1/m (No. 11), 30 atoms in the conventional cell
Cell: a = 8.512 Å, b = 3.459 Å, c = 14.255 Å, β = 98.76 °
Y ×2 at 0.6834 0.7500 0.0084; neighbours 7 O at 2.22–2.61 Å
Y ×2 at 0.0445 0.7500 0.1161; neighbours 7 O at 2.26–2.43 Å
Y ×2 at 0.6790 0.2500 0.2192; neighbours 6 O at 2.19–2.42 Å
Y ×2 at 0.3189 0.2500 0.2845; neighbours 6 O at 2.22–2.42 Å
Y ×2 at 0.9944 0.7500 0.3925; neighbours 7 O at 2.22–3.10 Å
Y ×2 at 0.6320 0.7500 0.4366; neighbours 7 O at 2.22–2.50 Å
O ×2 at 0.8797 0.2500 0.0318; neighbours 5 Y at 2.30–2.43 Å
O ×2 at 0.2175 0.2500 0.1306; neighbours 4 Y at 2.23–2.27 Å
O ×2 at 0.5626 0.2500 0.0711; neighbours 4 Y at 2.19–2.26 Å
O ×2 at 0.8194 0.7500 0.1853; neighbours 5 Y at 2.20–3.10 Å
O ×2 at 0.1541 0.7500 0.2832; neighbours 4 Y at 2.22–2.42 Å
O ×2 at 0.5139 0.7500 0.2714; neighbours 5 Y at 2.42 Å
O ×2 at 0.4677 0.2500 0.4265; neighbours 4 Y at 2.22–2.24 Å
O ×2 at 0.7978 0.2500 0.3714; neighbours 5 Y at 2.25–2.50 Å
O ×2 at 0.1264 0.2500 0.4645; neighbours 4 Y at 2.23–2.42 Å
Volume 69.1 Å³ per formula unit, formation energy -1905 kJ/mol

### YO2
Space group P2_1/m (No. 11), 6 atoms in the conventional cell
Cell: a = 4.365 Å, b = 4.228 Å, c = 4.805 Å, β = 109.84 °
Y ×2 at 0.1551 0.7500 0.3245; neighbours 8 O at 2.26–2.55 Å
O ×2 at 0.7055 0.7500 0.4758; neighbours 4 Y at 2.26–2.32 Å
O ×2 at 0.1353 0.7500 0.8488; neighbours 4 Y at 2.26–2.55 Å
Volume 41.7 Å³ per formula unit, formation energy -837 kJ/mol

### YO3
Space group P6_3/m (No. 176), 8 atoms in the conventional cell
Cell: a = 6.459 Å, c = 3.381 Å
Y ×2 at 0.6667 0.3333 0.2500; neighbours 9 O at 2.29–2.39 Å
O ×6 at 0.5776 0.6352 0.2500; neighbours 3 Y at 2.29–2.39 Å
Volume 61.1 Å³ per formula unit, formation energy -621 kJ/mol
Same arrangement of atoms: SmO3, HoO3

### YO
Space group P6_3/mmc (No. 194), 4 atoms in the conventional cell
Cell: a = 3.975 Å, c = 4.767 Å
Y ×2 at 0.3333 0.6667 0.2500; neighbours 5 O at 2.29–2.38 Å
O ×2 at 0.3333 0.6667 0.7500; neighbours 5 Y at 2.29–2.38 Å
Volume 32.6 Å³ per formula unit, formation energy -584 kJ/mol
Same arrangement of atoms: YbSe, LaF, SmSe, AlN

### Y2O3
Space group P2_1/m (No. 11), 20 atoms in the conventional cell
Cell: a = 9.058 Å, b = 3.370 Å, c = 9.244 Å, β = 106.41 °
Y ×2 at 0.3189 0.2500 0.4866; neighbours 7 O at 2.21–2.51 Å
Y ×2 at 0.9513 0.2500 0.3151; neighbours 8 O at 2.34–2.58 Å
Y ×2 at 0.5616 0.2500 0.1718; neighbours 6 O at 2.18–2.34 Å
Y ×2 at 0.1667 0.7500 0.0857; neighbours 6 O at 2.20–2.36 Å
O ×2 at 0.5359 0.2500 0.3992; neighbours 4 Y at 2.18–2.33 Å
O ×2 at 0.1073 0.7500 0.4538; neighbours 5 Y at 2.34–2.51 Å
O ×2 at 0.7374 0.7500 0.2794; neighbours 5 Y at 2.34–2.52 Å
O ×2 at 0.1906 0.2500 0.2431; neighbours 4 Y at 2.20–2.44 Å
O ×2 at 0.9212 0.7500 0.0972; neighbours 5 Y at 2.26–2.58 Å
O ×2 at 0.5936 0.2500 0.9333; neighbours 4 Y at 2.23–2.30 Å
Volume 67.7 Å³ per formula unit, formation energy -1888 kJ/mol

### Y2O3
Space group C2/m (No. 12), 30 atoms in the conventional cell
Cell: a = 13.881 Å, b = 3.477 Å, c = 8.581 Å, β = 100.15 °
Y ×4 at 0.1356 0.5000 0.4872; neighbours 7 O at 2.23–2.53 Å
Y ×4 at 0.0332 0.0000 0.8132; neighbours 7 O at 2.18–3.14 Å
Y ×4 at 0.1902 0.5000 0.1368; neighbours 7 O at 2.23–2.69 Å
O ×4 at 0.1275 0.0000 0.2824; neighbours 5 Y at 2.24–2.46 Å
O ×4 at 0.3253 0.5000 0.0301; neighbours 4 Y at 2.18–2.24 Å
O ×4 at 0.2928 0.5000 0.3766; neighbours 5 Y at 2.23–3.14 Å
O ×4 at 0.4708 0.0000 0.3432; neighbours 4 Y at 2.19–2.40 Å
O ×2 at 0.5000 0.0000 0.0000; neighbours 6 Y at 2.46–2.69 Å
Volume 67.9 Å³ per formula unit, formation energy -1908 kJ/mol

### Y2Zr8O19
Space group P-4m2 (No. 115), 29 atoms in the conventional cell
Cell: a = 3.605 Å, c = 25.842 Å
Y ×2 at 0.5000 0.0000 0.4408; neighbours 6 O at 2.08–2.36 Å
Zr ×2 at 0.5000 0.0000 0.6559; neighbours 8 O at 2.11–2.32 Å
Zr ×2 at 0.0000 0.5000 0.7547; neighbours 8 O at 2.12–2.31 Å
Zr ×2 at 0.5000 0.0000 0.8531; neighbours 8 O at 2.13–2.29 Å
Zr ×2 at 0.0000 0.5000 0.9511; neighbours 8 O at 2.16–2.25 Å
O ×1 at 0.0000 0.0000 0.0000; neighbours 4 Zr at 2.20 Å
O ×2 at 0.5000 0.5000 0.1009; neighbours 4 Zr at 2.16–2.25 Å
O ×2 at 0.0000 0.0000 0.1911; neighbours 4 Zr at 2.13–2.28 Å
O ×2 at 0.5000 0.5000 0.3015; neighbours 4 Zr at 2.11–2.31 Å
O ×2 at 0.0000 0.0000 0.3862; neighbours 2 Zr at 2.11 Å, 2 Y at 2.29 Å
O ×1 at 0.0000 0.0000 0.5000; neighbours 4 Y at 2.36 Å
O ×2 at 0.5000 0.5000 0.5994; neighbours 2 Y at 2.08 Å, 2 Zr at 2.32 Å
O ×2 at 0.0000 0.0000 0.7119; neighbours 4 Zr at 2.12–2.31 Å
O ×2 at 0.5000 0.5000 0.7986; neighbours 4 Zr at 2.13–2.29 Å
O ×2 at 0.0000 0.0000 0.9049; neighbours 4 Zr at 2.16–2.24 Å
O ×1 at 0.5000 0.5000 0.0000; neighbours 4 Zr at 2.20 Å
Volume 335.9 Å³ per formula unit, formation energy -10510 kJ/mol
Same arrangement of atoms: La2Th8O19, Er2Zr8O19